# Relaxed crystal structures (computed, ±1.2 kcal/mol per atom)

### CdHgC4N4Se4
Space group I-4 (No. 82), 28 atoms in the conventional cell
Cell: a = 11.635 Å, c = 4.443 Å
Cd ×2 at 0.5000 0.5000 0.0000
Hg ×2 at 0.5000 0.0000 0.2500
C ×8 at 0.7298 0.5845 0.6154
Se ×8 at 0.8589 0.6311 0.4239
N ×8 at 0.6455 0.5546 0.7324
Volume 300.7 Å³ per formula unit, formation energy 84 kcal/mol

### ThUTe2
Space group P4/mmm (No. 123), 4 atoms in the conventional cell
Cell: a = 4.394 Å, c = 6.212 Å
Th ×1 at 0.0000 0.0000 0.0000
U ×1 at 0.5000 0.5000 0.5000
Te ×1 at 0.0000 0.0000 0.5000
Te ×1 at 0.5000 0.5000 0.0000
Volume 119.9 Å³ per formula unit, formation energy -95 kcal/mol

### LiZn2Ti2P2O10
Space group P1 (No. 1), 17 atoms in the conventional cell
Cell: a = 5.315 Å, b = 5.689 Å, c = 7.427 Å, α = 108.88 °, β = 108.05 °, γ = 93.15 °
Li ×1 at 0.6819 0.3065 0.3626
Ti ×1 at 0.5073 0.9748 0.5072
Ti ×1 at 0.4824 0.9960 0.9891
Zn ×1 at 0.2604 0.3752 0.7359
Zn ×1 at 0.7910 0.6777 0.1916
P ×1 at 0.8379 0.6004 0.7458
P ×1 at 0.1618 0.3921 0.2685
O ×1 at 0.6745 0.6521 0.8905
O ×1 at 0.7278 0.7036 0.5775
O ×1 at 0.3261 0.3235 0.1312
O ×1 at 0.2632 0.2864 0.4393
O ×1 at 0.1773 0.6834 0.3507
O ×1 at 0.8512 0.3105 0.1615
O ×1 at 0.8279 0.3136 0.6439
O ×1 at 0.1407 0.6961 0.8634
O ×1 at 0.6024 0.9380 0.2675
O ×1 at 0.4119 0.0900 0.7389
Volume 199.0 Å³ per formula unit, formation energy -955 kcal/mol

### LiCu2Al2O6
Space group P3m1 (No. 156), 11 atoms in the conventional cell
Cell: a = 3.001 Å, c = 13.667 Å
Li ×1 at 0.6667 0.3333 0.6213
Al ×1 at 0.6667 0.3333 0.4469
Al ×1 at 0.6667 0.3333 0.0266
Cu ×1 at 0.3333 0.6667 0.8130
Cu ×1 at 0.0000 0.0000 0.2365
O ×1 at 0.0000 0.0000 0.3879
O ×1 at 0.3333 0.6667 0.9586
O ×1 at 0.3333 0.6667 0.5289
O ×1 at 0.0000 0.0000 0.0933
O ×1 at 0.6667 0.3333 0.2444
O ×1 at 0.6667 0.3333 0.7558
Volume 106.6 Å³ per formula unit, formation energy -482 kcal/mol

### Ba3FeS5
Space group Pnma (No. 62), 36 atoms in the conventional cell
Cell: a = 11.456 Å, b = 9.672 Å, c = 8.571 Å
Ba ×8 at 0.6825 0.9853 0.8989
Ba ×4 at 0.4875 0.2500 0.5882
Fe ×4 at 0.0840 0.2500 0.3192
S ×8 at 0.0486 0.4481 0.1946
S ×4 at 0.7605 0.2500 0.6572
S ×4 at 0.0167 0.7500 0.4592
S ×4 at 0.7288 0.7500 0.6188
Volume 237.4 Å³ per formula unit, formation energy -366 kcal/mol

### Rh2ZnSn
Space group Fm-3m (No. 225), 16 atoms in the conventional cell
Cell: a = 6.175 Å
Zn ×4 at 0.0000 0.0000 0.0000
Sn ×4 at 0.5000 0.5000 0.5000
Rh ×8 at 0.2500 0.7500 0.7500
Volume 58.9 Å³ per formula unit, formation energy -54 kcal/mol

### Ce2Fe2Se2O3
Space group I4/mmm (No. 139), 18 atoms in the conventional cell
Cell: a = 4.023 Å, c = 18.384 Å
Ce ×4 at 0.5000 0.5000 0.8154
Fe ×4 at 0.0000 0.5000 0.0000
Se ×4 at 0.0000 0.0000 0.9014
O ×4 at 0.0000 0.5000 0.7500
O ×2 at 0.0000 0.0000 0.5000
Volume 148.8 Å³ per formula unit, formation energy -482 kcal/mol

### Li9Co5Mn2O16
Space group C2/m (No. 12), 64 atoms in the conventional cell
Cell: a = 11.352 Å, b = 5.616 Å, c = 9.698 Å, β = 124.48 °
Li ×8 at 0.7400 0.7612 0.2370
Li ×4 at 0.7463 0.0000 0.9982
Li ×4 at 0.2547 0.0000 0.5022
Li ×2 at 0.5000 0.0000 0.0000
Mn ×2 at 0.5000 0.5000 0.5000
Mn ×2 at 0.5000 0.5000 0.0000
Co ×8 at 0.5002 0.7525 0.2483
Co ×2 at 0.0000 0.5000 0.5000
O ×4 at 0.3894 0.5000 0.2630
O ×8 at 0.3864 0.7368 0.0113
O ×4 at 0.3933 0.0000 0.2624
O ×4 at 0.3852 0.0000 0.7463
O ×4 at 0.3887 0.5000 0.7605
O ×8 at 0.3901 0.2519 0.5083
Volume 254.8 Å³ per formula unit, formation energy -1406 kcal/mol

* * *

# Relaxed crystal structures (±0.03 eV/atom)

### Na9Zn2Nb4Si6P3O36
Space group P1 (No. 1), 120 atoms in the conventional cell
Cell: a = 8.887 Å, b = 12.613 Å, c = 15.359 Å, α = 114.04 °, β = 106.53 °, γ = 90.25 °
Na: neighbours 6 to 8 O at 2.24–3.02 Å
Nb: neighbours 6 O at 1.84–2.17 Å
Zn: neighbours 5 to 6 O at 1.91–2.26 Å
Si: neighbours 4 O at 1.55–1.69 Å
P: neighbours 4 O at 1.49–1.59 Å
O: neighbours 0 to 1 Si at 1.55–1.69 Å, 0 to 1 Nb at 1.84–2.17 Å, 0 to 4 Na at 2.24–3.02 Å, 0 to 1 Zn at 1.91–2.26 Å, 0 to 1 P at 1.49–1.59 Å
Volume 746.5 Å³ per formula unit, formation energy -2.682 eV/atom

---

### Ce5Sm2O13
Space group R3m (No. 160), 60 atoms in the conventional cell
Cell: a = 3.809 Å, c = 66.122 Å
Ce ×3 at 0.3333 0.6667 0.2375
Ce ×3 at 0.0000 0.0000 0.1433
Ce ×3 at 0.6667 0.3333 0.1904
Ce ×3 at 0.3333 0.6667 0.0962
Ce ×3 at 0.6667 0.3333 0.0493
Sm ×3 at 0.0000 0.0000 0.2833
Sm ×3 at 0.0000 0.0000 0.0018
O ×3 at 0.0000 0.0000 0.2484
O ×3 at 0.3333 0.6667 0.2726
O ×3 at 0.6667 0.3333 0.3024
O ×3 at 0.0000 0.0000 0.1779
O ×3 at 0.6667 0.3333 0.2250
O ×3 at 0.3333 0.6667 0.2015
O ×3 at 0.3333 0.6667 0.1308
O ×3 at 0.0000 0.0000 0.1072
O ×3 at 0.6667 0.3333 0.1543
O ×3 at 0.3333 0.6667 0.0603
O ×3 at 0.6667 0.3333 0.0835
O ×3 at 0.0000 0.0000 0.0371
O ×3 at 0.6667 0.3333 0.0090
Volume 276.9 Å³ per formula unit, formation energy -3.768 eV/atom